## Relaxed crystal structures (calculated, machine-learned potential, ±0.05 eV per atom)

### Yb3Mn
Space group Fm-3m (No. 225), 16 atoms in the conventional cell
Cell: a = 7.872 Å
Yb ×8 at 0.2500 0.7500 0.2500; neighbours 10 Yb at 3.41–3.94 Å, 4 Mn at 3.41 Å
Yb ×4 at 0.5000 0.5000 0.0000; neighbours 8 Yb at 3.41 Å, 6 Mn at 3.94 Å
Mn ×4 at 0.0000 0.0000 0.5000; neighbours 14 Yb at 3.41–3.94 Å
Volume 122.0 Å³ per formula unit, formation energy 0.72 eV per formula unit
Same arrangement of atoms: Cu3Sn, Tm3V, MgCe3, Re3Pb

### MnZn
Space group P-6m2 (No. 187), 2 atoms in the conventional cell
Cell: a = 2.769 Å, c = 4.395 Å
Mn ×1 at 0.0000 0.0000 0.0000; neighbours 6 Zn at 2.72 Å, 6 Mn at 2.77 Å
Zn ×1 at 0.6667 0.3333 0.5000; neighbours 6 Mn at 2.72 Å, 6 Zn at 2.77 Å
Volume 29.2 Å³ per formula unit, formation energy 0.09 eV per formula unit
Same arrangement of atoms: TcCo, HfTl, MoRu, MoPd